# Relaxed crystal structures (computed, ±1.2 kcal/mol per atom)

### LiAlH2SiO5
Space group Pna2_1 (No. 33), 40 atoms in the conventional cell
Cell: a = 10.908 Å, b = 8.369 Å, c = 5.009 Å
Li ×4 at 0.3603 0.1324 0.1027; neighbours 5 O at 1.97–2.28 Å
Al ×4 at 0.6356 0.1947 0.7284; neighbours 4 O at 1.74 Å
Si ×4 at 0.7406 0.0339 0.2091; neighbours 4 O at 1.61–1.66 Å
H ×4 at 0.4250 0.3645 0.0868; neighbours 1 O at 0.98 Å
H ×4 at 0.5689 0.7381 0.1624; neighbours 1 O at 0.96 Å
O ×4 at 0.3119 0.9711 0.4089; neighbours 1 Si at 1.61 Å, 1 Al at 1.75 Å, 1 Li at 2.11 Å
O ×4 at 0.0158 0.7409 0.3119; neighbours 1 H at 0.96 Å, 1 Al at 1.75 Å, 1 Li at 2.18 Å
O ×4 at 0.3656 0.3547 0.2315; neighbours 1 H at 0.98 Å, 1 Si at 1.66 Å, 1 Li at 1.97 Å
O ×4 at 0.8566 0.6145 0.9087; neighbours 1 Si at 1.61 Å, 1 Al at 1.74 Å, 1 Li at 2.28 Å
O ×4 at 0.2305 0.1452 0.8089; neighbours 1 Si at 1.61 Å, 1 Al at 1.74 Å, 1 Li at 2.04 Å
Volume 114.3 Å³ per formula unit, formation energy −576 kcal/mol

### LiAlH2SiO5
Space group Pna2_1 (No. 33), 40 atoms in the conventional cell
Cell: a = 11.456 Å, b = 8.936 Å, c = 4.740 Å
Li ×4 at 0.6898 0.5879 0.3889; neighbours 4 O at 1.91–2.04 Å
Al ×4 at 0.6415 0.0427 0.3664; neighbours 3 O at 1.74–1.79 Å
Si ×4 at 0.6151 0.8816 0.7762; neighbours 3 O at 1.63–1.69 Å
H ×4 at 0.9480 0.8550 0.8694; neighbours 1 O at 0.98 Å
H ×4 at 0.5150 0.4877 0.1815; neighbours 1 O at 0.98 Å
O ×4 at 0.7296 0.6390 0.9811; neighbours 1 O at 1.49 Å, 1 Al at 1.79 Å, 1 Li at 2.04 Å
O ×4 at 0.8232 0.4722 0.5346; neighbours 1 Si at 1.63 Å, 1 Al at 1.74 Å, 1 Li at 1.97 Å
O ×4 at 0.9456 0.9644 0.8592; neighbours 2 H at 0.98 Å, 1 Li at 1.91 Å
O ×4 at 0.1915 0.7784 0.7244; neighbours 1 O at 1.49 Å, 1 Si at 1.69 Å, 1 Li at 1.99 Å
O ×4 at 0.5191 0.1617 0.3593; neighbours 1 Si at 1.63 Å, 1 Al at 1.76 Å
Volume 121.3 Å³ per formula unit, formation energy −426 kcal/mol

### MgAlH5
Space group C222_1 (No. 20), 28 atoms in the conventional cell
Cell: a = 4.482 Å, b = 12.873 Å, c = 4.218 Å
Mg ×4 at 0.5000 0.3207 0.7500; neighbours 6 H at 1.83–1.99 Å
Al ×4 at 0.0000 0.4086 0.2500; neighbours 6 H at 1.66–1.77 Å
H ×8 at 0.8051 0.0931 0.5264; neighbours 1 Al at 1.66 Å, 1 Mg at 1.83 Å
H ×8 at 0.6544 0.1951 0.9721; neighbours 1 Al at 1.77 Å, 2 Mg at 1.95–1.99 Å
H ×4 at 0.6609 0.0000 0.0000; neighbours 2 Al at 1.74 Å
Volume 60.8 Å³ per formula unit, formation energy −23 kcal/mol

### MgAl2H8
Space group P-1 (No. 2), 11 atoms in the conventional cell
Cell: a = 5.133 Å, b = 5.160 Å, c = 5.740 Å, α = 90.96 °, β = 90.11 °, γ = 119.55 °
Mg ×1 at 0.0000 0.0000 0.0000; neighbours 6 H at 1.86–1.89 Å
Al ×2 at 0.6665 0.3278 0.2986; neighbours 4 H at 1.59–1.61 Å
H ×2 at 0.8200 0.6323 0.1563; neighbours 1 Al at 1.61 Å, 1 Mg at 1.89 Å
H ×2 at 0.3261 0.1370 0.2058; neighbours 1 Al at 1.61 Å, 1 Mg at 1.87 Å
H ×2 at 0.8225 0.1380 0.2150; neighbours 1 Al at 1.61 Å, 1 Mg at 1.86 Å
H ×2 at 0.3170 0.6314 0.4258; neighbours 1 Al at 1.59 Å
Volume 132.2 Å³ per formula unit, formation energy −21 kcal/mol

### MgAl2H8
Space group P-3m1 (No. 164), 11 atoms in the conventional cell
Cell: a = 5.167 Å, c = 5.822 Å
Mg ×1 at 0.0000 0.0000 0.0000; neighbours 6 H at 1.87 Å
Al ×2 at 0.3333 0.6667 0.7024; neighbours 4 H at 1.59–1.61 Å
H ×6 at 0.8325 0.1675 0.1921; neighbours 1 Al at 1.61 Å, 1 Mg at 1.87 Å
H ×2 at 0.3333 0.6667 0.4292; neighbours 1 Al at 1.59 Å
Volume 134.6 Å³ per formula unit, formation energy −21 kcal/mol
Same arrangement of atoms: NiRe2O8, ZnRe2O8

### Mg16Al12H
Space group Cm (No. 8), 58 atoms in the conventional cell
Cell: a = 10.457 Å, b = 14.824 Å, c = 9.015 Å, β = 125.36 °
Mg ×2 at 0.7508 0.5000 0.6958; neighbours 1 H at 1.93 Å, 5 Al at 2.89–3.24 Å, 6 Mg at 3.05–3.46 Å
Mg ×2 at 0.8281 0.5000 0.3419; neighbours 6 Al at 3.01–3.17 Å, 4 Mg at 3.01–3.20 Å
Mg ×2 at 0.9845 0.0000 0.9679; neighbours 6 Al at 3.05–3.09 Å, 3 Mg at 3.18–3.20 Å
Mg ×2 at 0.0831 0.5000 0.2788; neighbours 5 Al at 2.94–3.12 Å, 7 Mg at 3.03–3.14 Å
Mg ×4 at 0.0214 0.6375 0.9893; neighbours 1 H at 2.21 Å, 5 Al at 2.87–3.14 Å, 7 Mg at 3.03–3.28 Å
Mg ×4 at 0.3386 0.6456 0.4085; neighbours 5 Al at 2.93–3.07 Å, 6 Mg at 3.09–3.28 Å
Mg ×4 at 0.9245 0.6612 0.5881; neighbours 5 Al at 2.85–3.11 Å, 7 Mg at 3.01–3.46 Å
Mg ×4 at 0.3097 0.6691 0.9925; neighbours 6 Al at 2.99–3.16 Å, 4 Mg at 3.01–3.18 Å
Mg ×4 at 0.0033 0.7004 0.3093; neighbours 5 Al at 2.86–3.12 Å, 7 Mg at 3.05–3.28 Å
Mg ×4 at 0.6857 0.7016 0.6799; neighbours 5 Al at 2.95–3.11 Å, 7 Mg at 3.01–3.11 Å
Al ×2 at 0.1037 0.5000 0.7993; neighbours 1 H at 1.81 Å, 3 Al at 2.71–2.76 Å, 7 Mg at 2.95–3.24 Å
Al ×2 at 0.8011 0.0000 0.1670; neighbours 3 Al at 2.71–2.75 Å, 7 Mg at 2.93–3.14 Å
Al ×4 at 0.7600 0.5916 0.9992; neighbours 3 Al at 2.72–2.75 Å, 7 Mg at 2.87–3.12 Å
Al ×4 at 0.2098 0.5931 0.6258; neighbours 3 Al at 2.70–2.76 Å, 7 Mg at 2.86–3.11 Å
Al ×4 at 0.5785 0.5940 0.3521; neighbours 3 Al at 2.67–2.79 Å, 7 Mg at 2.89–3.12 Å
Al ×4 at 0.4819 0.6859 0.8105; neighbours 3 Al at 2.70–2.75 Å, 7 Mg at 2.85–3.09 Å
Al ×4 at 0.6733 0.6913 0.1829; neighbours 3 Al at 2.67–2.74 Å, 7 Mg at 2.95–3.17 Å
H ×2 at 0.9759 0.5000 0.8732; neighbours 1 Al at 1.81 Å, 3 Mg at 1.93–2.21 Å
Volume 569.8 Å³ per formula unit, formation energy 5 kcal/mol